Crystal structure (computed, from a machine-learned potential, ±5 kJ/mol per atom)

### TbFeGe2
Space group P2_1/m (No. 11), 8 atoms in the conventional cell
Cell: a = 4.351 Å, b = 4.139 Å, c = 8.112 Å, β = 103.81 °
Tb ×2 at 0.6191 0.2500 0.7091; neighbours 10 Ge at 2.98–3.42 Å, 5 Fe at 3.09–3.57 Å, 6 Tb at 3.90–4.35 Å
Fe ×2 at 0.8848 0.2500 0.1117; neighbours 5 Ge at 2.27–2.41 Å, 2 Fe at 3.07 Å, 5 Tb at 3.09–3.57 Å
Ge ×2 at 0.9305 0.2500 0.4003; neighbours 1 Fe at 2.30 Å, 2 Ge at 2.61 Å, 6 Tb at 3.12–3.42 Å
Ge ×2 at 0.3188 0.2500 0.0024; neighbours 4 Fe at 2.27–2.41 Å, 2 Ge at 2.61 Å, 4 Tb at 2.98–3.39 Å
Volume 70.9 Å³ per formula unit, formation energy -222 kJ/mol